Solid-state reactions, energies at 0 K (computed)

AlBr3 + LuCl3 → AlCl3 + LuBr3   -0.29 ± 0.06 eV
2 K2Se + HfCl4 → 4 KCl + HfSe2   -4.64 ± 0.3 eV
3 CdBr2 + Nd2S3 → 3 CdS + 2 NdBr3   -0.65 ± 0.3 eV
BeO + BaTe → BeTe + BaO   3.69 ± 0.12 eV
2 RbF + MgS → Rb2S + MgF2   -0.27 ± 0.14 eV
2 K2Se + HfO2 → 2 K2O + HfSe2   7.45 ± 0.3 eV
3 BeTe + Ca3N2 → Be3N2 + 3 CaTe   -10.03 ± 0.4 eV
3 CaO + 2 GaI3 → 3 CaI2 + Ga2O3   -3.68 ± 0.2 eV
2 AgBr + CdO → Ag2O + CdBr2   1.08 ± 0.1 eV
2 Ga2Se3 + 3 ZrBr4 → 4 GaBr3 + 3 ZrSe2   -0.08 ± 0.8 eV

SrCl2 + BaO = SrO + BaCl2   -16 ± 1.9 kcal/mol
Cs2Te + SrCl2 = 2 CsCl + SrTe   -21 ± 4 kcal/mol
Rb2S + ZnSe = Rb2Se + ZnS   -8 ± 3 kcal/mol
BeCl2 + CaF2 = BeF2 + CaCl2   -24 ± 1 kcal/mol